Relaxed crystal structures (computed, ±5 kJ/mol per atom)

### SrBi2Nb2O9
Space group Cmc2_1 (No. 36), 56 atoms in the conventional cell
Cell: a = 24.642 Å, b = 5.544 Å, c = 5.564 Å
Sr ×4 at 0.5000 0.7508 0.9819
Nb ×8 at 0.4158 0.2513 0.9792
Bi ×8 at 0.3004 0.7774 0.0564
O ×8 at 0.4313 0.9799 0.7211
O ×8 at 0.4150 0.4720 0.6769
O ×8 at 0.2503 0.4817 0.7580
O ×4 at 0.5000 0.7045 0.4445
O ×8 at 0.3416 0.8083 0.4421
Volume 190.0 Å³ per formula unit, formation energy −3305 kJ/mol

---

### BaS5O8
Space group Pnma (No. 62), 56 atoms in the conventional cell
Cell: a = 5.207 Å, b = 10.103 Å, c = 21.070 Å
Ba ×4 at 0.7125 0.7500 0.0552
S ×8 at 0.8183 0.5876 0.8159
S ×4 at 0.0519 0.7500 0.8208
S ×8 at 0.8284 0.5166 0.9097
O ×8 at 0.0974 0.5032 0.9265
O ×8 at 0.7041 0.3880 0.9008
O ×8 at 0.6858 0.6065 0.9492
O ×4 at 0.2137 0.7500 0.9908
O ×4 at 0.0019 0.7500 0.1878
Volume 277.1 Å³ per formula unit, formation energy −1228 kJ/mol

---

### ScRu6P4
Space group P-6m2 (No. 187), 11 atoms in the conventional cell
Cell: a = 6.863 Å, c = 3.643 Å
Sc ×1 at 0.3333 0.6667 0.5000
P ×3 at 0.5200 0.0399 0.0000
P ×1 at 0.0000 0.0000 0.5000
Ru ×3 at 0.1364 0.2729 0.0000
Ru ×3 at 0.7978 0.5955 0.5000
Volume 148.6 Å³ per formula unit, formation energy −790 kJ/mol